CaQCd2, Q = La, Ce, Pr, Pm, Ho and Tm, space group Fm-3m (No. 225) (calculated, machine-learned potential, ±0.05 eV/atom)

compound,a (Å),volume per formula unit (Å³),Q–Cd distance (Å),energy of formation (eV/atom)
CaLaCd2,7.711,114.6,3.34,-0.363
CaCeCd2,7.652,112.0,3.31,-0.331
CaPrCd2,7.615,110.4,3.30,-0.346
CaPmCd2,7.566,108.3,3.28,-0.336
CaHoCd2,7.457,103.7,3.23,-0.321
CaTmCd2,7.437,102.8,3.22,-0.305